# Mixtures of solids and their lowest-energy products at 0 K (calculated, machine-learned potential)

BaCl2 + NbCl5: no products of lower energy found
UTe3 + EuTe: no products of lower energy found
3 ZrO2 + 4 Ce ⟶ 3 Zr + 2 Ce2O3   -321 ± 20 kJ/mol
CaCl2 + Ni: no products of lower energy found
P3N5 + 8 Dy ⟶ 5 DyN + 3 DyP   -2601 ± 130 kJ/mol
GeCl4 + ErCl3: no products of lower energy found


# Reactions of solids, 0 K

3 BaCl2 + 2 LuI3 -> 3 BaI2 + 2 LuCl3   -6 ± 3 kcal/mol
2 LiF + K2O -> Li2O + 2 KF   -35 ± 3 kcal/mol
2 RbCl + ZnBr2 -> 2 RbBr + ZnCl2   -1 ± 1.2 kcal/mol
Na2O + CdSe -> Na2Se + CdO   -15 ± 3 kcal/mol
Zn3N2 + 2 GaI3 -> 3 ZnI2 + 2 GaN   -106 ± 10 kcal/mol
3 Ag2O + 2 YI3 -> 6 AgI + Y2O3   -222 ± 7 kcal/mol


# Mixtures of solids and their lowest-energy products at 0 K

BaCl2 + Hg: no products of lower energy found
MgBr2 + Mn: no products of lower energy found
SmI3 + HfI4: no products of lower energy found
SbBr3 + BaBr2: no products of lower energy found
CuCl2 + 2 Cs -> Cu + 2 CsCl   -6.94 ± 0.1 eV
ThCl4 + Rh: no products of lower energy found
GaCl3 + ThCl4: no products of lower energy found
9 SnF2 + 2 BiF3 -> 2 Bi + 3 Sn3F8   -1.07 ± 0.7 eV
EuBr2 + Sn: no products of lower energy found
2 AuCl3 + 3 Be -> 2 Au + 3 BeCl2   -13.07 ± 0.2 eV


# Relaxed crystal structure (±0.7 kcal/mol per atom)

### BaCl2O2
Space group Pbcn (No. 60), 20 atoms in the conventional cell
Cell: a = 7.760 Å, b = 5.785 Å, c = 9.574 Å
Ba ×4 at 0.5000 0.2150 0.2500; neighbours 4 O at 2.71–2.78 Å, 8 Cl at 3.20–3.59 Å
Cl ×8 at 0.6028 0.2457 0.5852; neighbours 4 Ba at 3.20–3.59 Å
O ×8 at 0.3356 0.6071 0.1719; neighbours 2 Ba at 2.71–2.78 Å
Volume 107.4 Å³ per formula unit, formation energy -91 kcal/mol


# Mixtures of solids and their lowest-energy products at 0 K

BaCl2 + Au: no products of lower energy found

PBr3 + SrBr2: no products of lower energy found

SnS2 + Th → Sn + ThS2
Formation energies (kcal/mol): SnS2 -35.6; Th 0.0; Sn 0.0; ThS2 -159.5.
ΔE = 1×(0.0) + 1×(-159.5) − 1×(-35.6) − 1×(0.0) ≈ -124 ± 8 kcal/mol

EuI2 + ZrI4: no products of lower energy found


BaCl2 + Sc: no products of lower energy found
3 MnS + 2 Er -> 3 Mn + Er2S3   -500 ± 30 kJ/mol
HgF2 + RuF4: no products of lower energy found
GeF4 + 2 Cd -> Ge + 2 CdF2   -175 ± 13 kJ/mol
BaTe + Na: no products of lower energy found
MnS + Cr: no products of lower energy found